# Crystal structures (calculated, machine-learned potential, ±0.05 eV/atom)

NaLa2Se3
Space group P-3m1 (No. 164), 6 atoms in the conventional cell
Cell: a = 4.282 Å, c = 10.451 Å
Na ×1 at 0.0000 0.0000 0.5000; neighbours 6 Se at 3.04 Å
La ×2 at 0.3333 0.6667 0.1707; neighbours 6 Se at 2.99–3.05 Å
Se ×2 at 0.3333 0.6667 0.6690; neighbours 3 La at 2.99 Å, 3 Na at 3.04 Å
Se ×1 at 0.0000 0.0000 0.0000; neighbours 6 La at 3.05 Å
Volume 165.9 Å³ per formula unit, formation energy -2.041 eV/atom
Same arrangement of atoms: LiFe2O3, Mn2FeSe3, LiHo2O3, PbSn2Se3

---

LiWP2O7
Space group P2_1/c (No. 14), 44 atoms in the conventional cell
Cell: a = 8.289 Å, b = 4.966 Å, c = 13.603 Å, β = 114.91 °
Li ×4 at 0.0793 0.2564 0.6959; neighbours 4 O at 2.10–2.13 Å
P ×4 at 0.3222 0.7632 0.8510; neighbours 4 O at 1.48–1.60 Å
P ×4 at 0.7957 0.2414 0.3787; neighbours 4 O at 1.49–1.59 Å
W ×4 at 0.2322 0.2487 0.9691; neighbours 6 O at 2.06–2.18 Å
O ×4 at 0.2552 0.0537 0.8380; neighbours 1 P at 1.53 Å, 1 W at 2.11 Å, 1 Li at 2.12 Å
O ×4 at 0.1758 0.5758 0.8535; neighbours 1 P at 1.54 Å, 1 Li at 2.13 Å, 1 W at 2.17 Å
O ×4 at 0.0348 0.6358 0.6203; neighbours 1 P at 1.53 Å, 1 Li at 2.10 Å, 1 W at 2.10 Å
O ×4 at 0.8154 0.9395 0.4011; neighbours 1 P at 1.52 Å, 1 Li at 2.10 Å, 1 W at 2.18 Å
O ×4 at 0.6533 0.2942 0.2576; neighbours 2 P at 1.59 Å
O ×4 at 0.7256 0.3862 0.4487; neighbours 1 P at 1.49 Å, 1 W at 2.07 Å
O ×4 at 0.5024 0.2932 0.0596; neighbours 1 P at 1.48 Å, 1 W at 2.06 Å
Volume 126.9 Å³ per formula unit, formation energy -2.246 eV/atom

---

Lu2Ni21B6
Space group Fm-3m (No. 225), 116 atoms in the conventional cell
Cell: a = 10.587 Å
Lu ×8 at 0.7500 0.2500 0.7500; neighbours 16 Ni at 2.52–2.91 Å
Ni ×4 at 0.0000 0.0000 0.5000; neighbours 12 Ni at 2.53 Å
Ni ×32 at 0.8874 0.8874 0.1126; neighbours 3 B at 2.09 Å, 9 Ni at 2.38–2.67 Å, 1 Lu at 2.52 Å
Ni ×48 at 0.6687 0.1687 0.0000; neighbours 2 B at 2.08 Å, 10 Ni at 2.43–2.67 Å, 2 Lu at 2.91 Å
B ×24 at 0.0000 0.0000 0.2297; neighbours 8 Ni at 2.08 Å
Volume 296.7 Å³ per formula unit, formation energy -0.348 eV/atom
Same arrangement of atoms: Tm2Ni21B6, Ni21B6Sn2, U2Fe21B6, U2Co21B6

---

LiSb3TeClO6
Space group Cm (No. 8), 24 atoms in the conventional cell
Cell: a = 17.533 Å, b = 4.096 Å, c = 9.141 Å, β = 120.08 °
Li ×2 at 0.9938 0.0000 0.3625; neighbours 2 Cl at 2.25 Å
Sb ×2 at 0.6972 0.5000 0.5143; neighbours 4 O at 1.93–2.15 Å
Sb ×2 at 0.6570 0.5000 0.8585; neighbours 4 O at 1.94–2.14 Å
Sb ×2 at 0.8050 0.0000 0.1432; neighbours 4 O at 1.94–2.14 Å
Te ×2 at 0.8541 0.0000 0.5499; neighbours 4 O at 2.02–2.13 Å
Cl ×2 at 0.5192 0.0000 0.4795; neighbours 2 Li at 2.25 Å
O ×2 at 0.7399 0.0000 0.5531; neighbours 1 Te at 2.02 Å, 2 Sb at 2.15 Å
O ×2 at 0.8202 0.5000 0.5463; neighbours 1 Sb at 2.03 Å, 2 Te at 2.13 Å
O ×2 at 0.7659 0.5000 0.0865; neighbours 3 Sb at 2.00–2.14 Å
O ×2 at 0.6921 0.0000 0.9290; neighbours 3 Sb at 1.97–2.14 Å
O ×2 at 0.7610 0.0000 0.3006; neighbours 1 Sb at 1.94 Å, 1 Te at 2.03 Å
O ×2 at 0.7268 0.5000 0.7479; neighbours 2 Sb at 1.93 Å
Volume 284.0 Å³ per formula unit, formation energy -1.221 eV/atom

---

NiCr2O4
Space group Fd-3m (No. 227), 56 atoms in the conventional cell, origin choice 2
Cell: a = 8.297 Å
Cr ×16 at 0.5000 0.7500 0.2500; neighbours 6 O at 1.98 Å
Ni ×8 at 0.8750 0.8750 0.3750; neighbours 4 O at 1.96 Å
O ×32 at 0.4887 0.7613 0.4887; neighbours 1 Ni at 1.96 Å, 3 Cr at 1.98 Å
Volume 71.4 Å³ per formula unit, formation energy -2.024 eV/atom
Same arrangement of atoms: Lu2MnSe4, ZnIn2O4, SrLa2O4, Co2AlO4

---

MgEr2
Space group Cmcm (No. 63), 12 atoms in the conventional cell
Cell: a = 3.624 Å, b = 16.828 Å, c = 5.405 Å
Er ×4 at 0.5000 0.9072 0.7500; neighbours 6 Mg at 3.25–3.28 Å, 8 Er at 3.52–4.13 Å
Er ×4 at 0.5000 0.2278 0.7500; neighbours 2 Mg at 3.25 Å, 10 Er at 3.34–3.62 Å
Mg ×4 at 0.0000 0.0676 0.7500; neighbours 8 Er at 3.25–3.28 Å
Volume 82.4 Å³ per formula unit, formation energy -0.062 eV/atom

---

Li3Ti2V5O12
Space group P1 (No. 1), 66 atoms in the conventional cell
Cell: a = 4.965 Å, b = 5.033 Å, c = 28.530 Å, α = 88.95 °, β = 88.62 °, γ = 60.59 °
Li: neighbours 6 O at 1.96–2.24 Å
Ti: neighbours 6 O at 1.91–2.06 Å, 1 to 4 V at 2.66–2.89 Å
V: neighbours 6 O at 1.95–2.09 Å, 0 to 2 V at 2.54–2.81 Å, 0 to 2 Ti at 2.66–2.89 Å
O: neighbours 1 Ti at 1.91–2.06 Å, 2 to 3 V at 1.95–2.09 Å, 1 to 2 Li at 1.96–2.24 Å
Volume 207.0 Å³ per formula unit, formation energy -2.640 eV/atom

---

NdClO
Space group P4/nmm (No. 129), 6 atoms in the conventional cell, origin choice 2
Cell: a = 3.987 Å, c = 6.748 Å
Nd ×2 at 0.7500 0.7500 0.8245; neighbours 4 O at 2.32 Å, 6 Cl at 3.07–3.68 Å
Cl ×2 at 0.2500 0.2500 0.6300; neighbours 6 Nd at 3.07–3.68 Å
O ×2 at 0.7500 0.2500 0.0000; neighbours 4 Nd at 2.32 Å
Volume 53.6 Å³ per formula unit, formation energy -3.471 eV/atom
Same arrangement of atoms: GdClO, LaClO, UNCl